Lowest-energy products of mixtures of solids, 0 K (computed)

3 AgBr + La = 3 Ag + LaBr3   -603 ± 13 kJ/mol
MoTe2 + Li2Te: no products of lower energy found
2 TlI3 + 2 Co = CoI2 + Tl2CoI4   -165 ± 19 kJ/mol
K2Se + Sb2Se3 = 2 KSbSe2   -99 ± 20 kJ/mol
BeO + In: no products of lower energy found
3 ReO2 + 2 W = 3 Re + 2 WO3   -362 ± 20 kJ/mol

Reaction energies between solids at 0 K

4 AgBr + HfI4 -> 4 AgI + HfBr4   -86 ± 9 kJ/mol
6 CsBr + Nd2Se3 -> 3 Cs2Se + 2 NdBr3   659 ± 50 kJ/mol
3 BeS + Ga2O3 -> 3 BeO + Ga2S3   -379 ± 20 kJ/mol
2 ScI3 + Nd2S3 -> Sc2S3 + 2 NdI3   -85 ± 30 kJ/mol
3 ZnSe + 2 GdCl3 -> 3 ZnCl2 + Gd2Se3   261 ± 40 kJ/mol
ScBr3 + NdN -> ScN + NdBr3   -238 ± 20 kJ/mol
3 CaO + Lu2S3 -> 3 CaS + Lu2O3   -309 ± 20 kJ/mol
3 BaSe + Lu2Te3 -> 3 BaTe + Lu2Se3   -92 ± 30 kJ/mol